## Crystal structure (calculated, machine-learned potential, ±3 kJ/mol per atom)

MgCo4Te8O20
Space group P1 (No. 1), 33 atoms in the conventional cell
Cell: a = 6.199 Å, b = 7.135 Å, c = 11.102 Å, α = 84.96 °, β = 85.28 °, γ = 89.02 °
Mg ×1 at 0.9904 0.3811 0.7089; neighbours 4 O at 1.95–2.02 Å
Co ×1 at 0.2542 0.0382 0.9465; neighbours 6 O at 2.06–2.31 Å
Co ×1 at 0.7310 0.0157 0.0582; neighbours 6 O at 2.08–2.21 Å
Co ×1 at 0.1849 0.4626 0.4110; neighbours 5 O at 1.98–2.11 Å
Co ×1 at 0.6615 0.4646 0.5305; neighbours 4 O at 1.98–2.09 Å
Te ×1 at 0.5602 0.8706 0.6724; neighbours 3 O at 1.83–1.93 Å
Te ×1 at 0.9429 0.8554 0.3338; neighbours 3 O at 1.88–1.93 Å
Te ×1 at 0.0377 0.6639 0.8904; neighbours 3 O at 1.87–1.90 Å
Te ×1 at 0.4761 0.6270 0.1571; neighbours 4 O at 1.85–2.38 Å
Te ×1 at 0.4999 0.3889 0.8350; neighbours 3 O at 1.86–1.91 Å
Te ×1 at 0.9938 0.3711 0.1546; neighbours 4 O at 1.85–2.33 Å
Te ×1 at 0.4682 0.1170 0.3376; neighbours 4 O at 1.85–2.23 Å
Te ×1 at 0.0658 0.0272 0.5905; neighbours 2 O at 1.95 Å
O ×1 at 0.3817 0.0363 0.5753; neighbours 2 Te at 1.93–1.95 Å
O ×1 at 0.7193 0.9928 0.4206; neighbours 2 Te at 1.93–2.03 Å
O ×1 at 0.9530 0.9034 0.9329; neighbours 1 Te at 1.87 Å, 2 Co at 2.08–2.14 Å
O ×1 at 0.4414 0.8569 0.0686; neighbours 1 Te at 1.85 Å, 2 Co at 2.13–2.18 Å
O ×1 at 0.3747 0.8692 0.8096; neighbours 1 Te at 1.83 Å, 1 Co at 2.10 Å
O ×1 at 0.7780 0.7983 0.2078; neighbours 2 Te at 1.88–2.38 Å, 1 Co at 2.21 Å
O ×1 at 0.9026 0.6417 0.7449; neighbours 1 Te at 1.90 Å, 1 Mg at 1.99 Å
O ×1 at 0.2919 0.6750 0.2941; neighbours 1 Te at 1.88 Å, 1 Co at 1.99 Å
O ×1 at 0.4670 0.6473 0.6171; neighbours 1 Te at 1.87 Å, 1 Co at 2.01 Å
O ×1 at 0.9031 0.6250 0.4334; neighbours 1 Te at 1.91 Å, 2 Co at 2.07–2.09 Å
O ×1 at 0.2428 0.5105 0.0754; neighbours 2 Te at 1.95–2.00 Å
O ×1 at 0.8325 0.5137 0.9877; neighbours 2 Te at 1.88–2.33 Å
O ×1 at 0.0425 0.2975 0.5462; neighbours 1 Mg at 1.95 Å, 1 Te at 1.95 Å, 1 Co at 1.98 Å
O ×1 at 0.4996 0.3442 0.4120; neighbours 1 Te at 1.90 Å, 2 Co at 1.98–2.11 Å
O ×1 at 0.6785 0.3119 0.6995; neighbours 1 Te at 1.91 Å, 1 Mg at 2.02 Å, 1 Co at 2.09 Å
O ×1 at 0.1734 0.2754 0.2835; neighbours 2 Te at 1.95–2.23 Å, 1 Co at 2.04 Å
O ×1 at 0.2294 0.2934 0.8047; neighbours 1 Te at 1.89 Å, 1 Mg at 1.96 Å, 1 Co at 2.31 Å
O ×1 at 0.6377 0.1867 0.1960; neighbours 1 Te at 1.85 Å, 1 Co at 2.08 Å
O ×1 at 0.5450 0.1750 0.9378; neighbours 1 Te at 1.86 Å, 2 Co at 2.06–2.09 Å
O ×1 at 0.0342 0.1597 0.0700; neighbours 1 Te at 1.85 Å, 2 Co at 2.09–2.18 Å
Volume 487.4 Å³ per formula unit, formation energy −3797 kJ/mol